Crystal structures (computed, ±0.05 eV per atom)

Mg6CuSnO8
Space group P4/mmm (No. 123), 16 atoms in the conventional cell
Cell: a = 4.308 Å, c = 8.790 Å
Mg ×1; neighbours 6 O at 2.15–2.20 Å
Mg ×1; neighbours 6 O at 2.15–2.19 Å
Mg ×4; neighbours 6 O at 2.01–2.38 Å
Cu ×1; neighbours 6 O at 2.15–2.25 Å
Sn ×1; neighbours 6 O at 2.15 Å
O ×2; neighbours 1 Sn at 2.15 Å, 4 Mg at 2.17 Å, 1 Cu at 2.25 Å
O ×2; neighbours 6 Mg at 2.16–2.20 Å
O ×2; neighbours 4 Mg at 2.01–2.15 Å, 2 Cu at 2.15 Å
O ×2; neighbours 2 Sn at 2.15 Å, 4 Mg at 2.15–2.38 Å
Volume 163.1 Å³ per formula unit, formation energy -39.09 eV per formula unit
Same arrangement of atoms: SrMg6FeO8, LiMg6MnO8, Mg6NbVO8, LiMg6GaO8

BaMnN2
Space group Cmce (No. 64), 32 atoms in the conventional cell
Cell: a = 5.760 Å, b = 11.240 Å, c = 7.736 Å
Ba ×8; neighbours 10 N at 2.75–3.56 Å
Mn ×8; neighbours 4 N at 1.78–1.86 Å, 1 Mn at 2.40 Å
N ×8; neighbours 2 Mn at 1.84–1.86 Å, 4 Ba at 2.75–2.94 Å
N ×8; neighbours 2 Mn at 1.78 Å, 6 Ba at 2.89–3.56 Å
Volume 62.6 Å³ per formula unit, formation energy -2.56 eV per formula unit

Li2Cr3TiO8
Space group C2/m (No. 12), 28 atoms in the conventional cell
Cell: a = 9.979 Å, b = 5.845 Å, c = 5.807 Å, β = 124.92 °
Li ×4; neighbours 4 O at 1.92–1.98 Å
Ti ×2; neighbours 6 O at 1.94–1.96 Å
Cr ×4; neighbours 6 O at 1.97 Å
Cr ×2; neighbours 6 O at 1.90–1.94 Å
O ×4; neighbours 3 Cr at 1.90–1.98 Å, 1 Li at 1.98 Å
O ×8; neighbours 2 Cr at 1.94–1.98 Å, 1 Li at 1.96 Å, 1 Ti at 1.96 Å
O ×4; neighbours 1 Li at 1.92 Å, 1 Ti at 1.94 Å, 2 Cr at 1.97 Å
Volume 138.9 Å³ per formula unit, formation energy -35.16 eV per formula unit

CaCr2S4
Space group Imma (No. 74), 28 atoms in the conventional cell
Cell: a = 7.247 Å, b = 7.592 Å, c = 10.184 Å
Ca ×4; neighbours 6 S at 2.69–2.72 Å
Cr ×4; neighbours 4 S at 2.25–2.37 Å
Cr ×4; neighbours 6 S at 2.44–2.47 Å
S ×8; neighbours 3 Cr at 2.37–2.47 Å, 1 Ca at 2.72 Å
S ×8; neighbours 2 Cr at 2.25–2.44 Å, 2 Ca at 2.69 Å
Volume 140.1 Å³ per formula unit, formation energy -7.35 eV per formula unit

MgCu4La2O8
Space group I-4 (No. 82), 30 atoms in the conventional cell
Cell: a = 5.754 Å, c = 11.743 Å
La ×2; neighbours 8 O at 2.55–2.64 Å
La ×2; neighbours 8 O at 2.52–2.59 Å
Mg ×2; neighbours 4 O at 2.00 Å
Cu ×8; neighbours 3 O at 1.84–1.91 Å
O ×8; neighbours 1 Cu at 1.84 Å, 1 Mg at 2.00 Å, 2 La at 2.55–2.59 Å
O ×8; neighbours 2 Cu at 1.85–1.91 Å, 2 La at 2.52–2.64 Å
Volume 194.4 Å³ per formula unit, formation energy -27.82 eV per formula unit

Li2AuBi
Space group Fm-3m (No. 225), 16 atoms in the conventional cell
Cell: a = 6.539 Å
Li ×8; neighbours 4 Au at 2.83 Å, 4 Bi at 2.83 Å
Bi ×4; neighbours 8 Li at 2.83 Å, 6 Au at 3.27 Å
Au ×4; neighbours 8 Li at 2.83 Å, 6 Bi at 3.27 Å
Volume 69.9 Å³ per formula unit, formation energy -1.58 eV per formula unit
Same arrangement of atoms: MgTbHg2, CeHoZn2, YErTl2, CeYIn2

Tl2NiH8P4O16
Space group P-1 (No. 2), 31 atoms in the conventional cell
Cell: a = 6.922 Å, b = 7.295 Å, c = 7.609 Å, α = 81.28 °, β = 71.44 °, γ = 84.99 °
Tl ×2; neighbours 6 O at 2.80–3.10 Å
Ni ×1; neighbours 6 O at 2.04–2.06 Å
P ×2; neighbours 4 O at 1.50–1.61 Å
P ×2; neighbours 4 O at 1.49–1.60 Å
H ×2; neighbours 1 O at 1.01 Å
H ×2; neighbours 1 O at 1.01 Å
H ×2; neighbours 1 O at 0.98 Å
H ×2; neighbours 1 O at 0.98 Å
O ×2; neighbours 1 P at 1.50 Å, 1 Tl at 3.10 Å
O ×2; neighbours 1 H at 1.01 Å, 1 P at 1.56 Å, 1 Tl at 2.86 Å
O ×2; neighbours 1 P at 1.50 Å, 1 Ni at 2.06 Å, 1 Tl at 3.06 Å
O ×2; neighbours 2 P at 1.60 Å
O ×2; neighbours 1 P at 1.49 Å
O ×2; neighbours 1 H at 1.01 Å, 1 P at 1.57 Å, 1 Tl at 2.96 Å
O ×2; neighbours 1 P at 1.50 Å, 1 Ni at 2.04 Å, 1 Tl at 2.80 Å
O ×2; neighbours 2 H at 0.98 Å, 1 Ni at 2.06 Å, 1 Tl at 3.05 Å
Volume 359.7 Å³ per formula unit, formation energy -55.00 eV per formula unit

BaSrLaNbO6
Space group F-43m (No. 216), 40 atoms in the conventional cell
Cell: a = 8.615 Å
Ba ×4; neighbours 12 O at 3.05 Å
Sr ×4; neighbours 12 O at 3.05 Å
La ×4; neighbours 6 O at 2.33 Å
Nb ×4; neighbours 6 O at 1.98 Å
O ×24; neighbours 1 Nb at 1.98 Å, 1 La at 2.33 Å, 2 Ba at 3.05 Å, 2 Sr at 3.05 Å
Volume 159.8 Å³ per formula unit, formation energy -32.34 eV per formula unit
Same arrangement of atoms: KCaTbBiO6, CaNiEuDyO6, KSrEuWO6, BaSrCoWO6